# Relaxed crystal structures (calculated, from a machine-learned potential, ±1.2 kcal/mol per atom)

### BaH4C3O6
Space group I-4 (No. 82), 112 atoms in the conventional cell
Cell: a = 13.811 Å, c = 6.927 Å
Ba ×8 at 0.8279 0.4714 0.5596; neighbours 10 O at 2.72–2.94 Å
H ×8 at 0.2740 0.7713 0.6590; neighbours 1 C at 1.10 Å
H ×8 at 0.5577 0.7790 0.9129; neighbours 1 C at 1.10 Å
H ×8 at 0.5191 0.3829 0.8469; neighbours 1 C at 1.10 Å
H ×8 at 0.6180 0.3577 0.4841; neighbours 1 O at 1.03 Å
C ×8 at 0.7099 0.2770 0.2525; neighbours 1 H at 1.10 Å, 2 O at 1.25–1.27 Å
C ×8 at 0.5057 0.8386 0.9279; neighbours 1 H at 1.10 Å, 2 O at 1.25 Å
C ×8 at 0.5795 0.3904 0.7454; neighbours 1 H at 1.10 Å, 2 O at 1.22–1.31 Å
O ×8 at 0.6497 0.2099 0.2508; neighbours 1 C at 1.25 Å, 2 Ba at 2.84 Å
O ×8 at 0.7045 0.3531 0.3543; neighbours 1 C at 1.27 Å, 1 Ba at 2.76 Å
O ×8 at 0.5156 0.8940 0.0719; neighbours 1 C at 1.26 Å, 3 Ba at 2.72–2.85 Å
O ×8 at 0.4406 0.8471 0.8032; neighbours 1 C at 1.25 Å, 2 Ba at 2.80–2.92 Å
O ×8 at 0.5592 0.3539 0.5754; neighbours 1 H at 1.03 Å, 1 C at 1.31 Å, 1 Ba at 2.94 Å
O ×8 at 0.6557 0.4289 0.7893; neighbours 1 C at 1.22 Å, 1 Ba at 2.92 Å
Volume 165.2 Å³ per formula unit, formation energy −457 kcal/mol

### BaH2C4O8
Space group C2/c (No. 15), 60 atoms in the conventional cell
Cell: a = 20.819 Å, b = 4.558 Å, c = 11.730 Å, β = 123.63 °
Ba ×4 at 0.0000 0.1256 0.7500; neighbours 8 O at 2.68–2.95 Å
H ×8 at 0.8646 0.6324 0.5318
C ×8 at 0.6877 0.4040 0.7985; neighbours 2 O at 1.15 Å
C ×8 at 0.9724 0.6186 0.9477; neighbours 2 O at 1.25–1.26 Å, 1 C at 1.56 Å
O ×8 at 0.2809 0.7933 0.2105; neighbours 1 C at 1.15 Å
O ×8 at 0.0614 0.2142 0.0176; neighbours 1 C at 1.25 Å, 1 Ba at 2.68 Å
O ×8 at 0.6579 0.6042 0.8125; neighbours 1 C at 1.16 Å, 1 Ba at 2.95 Å
O ×8 at 0.9659 0.6225 0.8340; neighbours 1 C at 1.26 Å, 2 Ba at 2.72–2.74 Å
Volume 231.7 Å³ per formula unit, formation energy −411 kcal/mol

### KBaC20
Space group Imm2 (No. 44), 132 atoms in the conventional cell
Cell: a = 11.052 Å, b = 11.224 Å, c = 11.262 Å
K ×2 at 0.0000 0.0000 0.7228; neighbours 22 C at 3.03–3.42 Å, 2 K at 3.81 Å, 3 Ba at 4.07–5.01 Å
K ×4 at 0.2899 0.5000 0.4905; neighbours 20 C at 3.08–3.43 Å, 2 K at 3.81–4.64 Å, 3 Ba at 3.98–4.00 Å
Ba ×4 at 0.0000 0.7127 0.5019; neighbours 22 C at 3.11–3.35 Å, 3 K at 4.00–4.07 Å, 2 Ba at 4.10–4.78 Å
Ba ×2 at 0.5000 0.5000 0.7776; neighbours 22 C at 3.03–3.41 Å, 3 K at 3.98–5.01 Å, 2 Ba at 4.10 Å
C ×4 at 0.0000 0.1895 0.9363; neighbours 3 C at 1.43 Å, 3 K at 3.21 Å
C ×4 at 0.5000 0.3111 0.5637; neighbours 3 C at 1.43 Å, 1 Ba at 3.21 Å, 2 K at 3.25 Å
C ×4 at 0.4349 0.0000 0.8111; neighbours 3 C at 1.44 Å, 1 K at 3.20 Å, 2 Ba at 3.29 Å
C ×4 at 0.4347 0.0000 0.1881; neighbours 3 C at 1.44 Å, 2 Ba at 3.26 Å, 1 K at 3.33 Å
C ×8 at 0.3173 0.5642 0.0003; neighbours 3 C at 1.44 Å, 2 Ba at 3.22–3.30 Å, 1 K at 3.30 Å
C ×8 at 0.2904 0.7693 0.4364; neighbours 3 C at 1.43 Å, 1 K at 3.08 Å, 1 Ba at 3.35 Å
C ×8 at 0.2901 0.2309 0.5638; neighbours 3 C at 1.43 Å, 1 K at 3.13 Å, 1 Ba at 3.34 Å
C ×8 at 0.9349 0.7066 0.2301; neighbours 3 C at 1.43 Å, 2 Ba at 3.15–3.41 Å
C ×8 at 0.4349 0.7941 0.2703; neighbours 3 C at 1.43 Å, 1 Ba at 3.11 Å, 1 K at 3.42 Å
C ×8 at 0.2340 0.5638 0.7945; neighbours 3 C at 1.43 Å, 1 Ba at 3.03 Å
C ×8 at 0.2659 0.0638 0.7056; neighbours 3 C at 1.43 Å, 2 K at 3.03–3.35 Å
C ×8 at 0.8946 0.2294 0.8728; neighbours 3 C at 1.43 Å, 2 K at 3.12–3.29 Å
C ×8 at 0.3943 0.2716 0.6277; neighbours 3 C at 1.43 Å, 1 K at 3.21 Å, 1 Ba at 3.28 Å
C ×8 at 0.3700 0.1038 0.7703; neighbours 3 C at 1.43 Å, 1 Ba at 3.22 Å, 1 K at 3.26 Å
C ×8 at 0.3704 0.8964 0.2301; neighbours 3 C at 1.43–1.44 Å, 1 Ba at 3.19 Å, 1 K at 3.43 Å
C ×8 at 0.2759 0.6281 0.8966; neighbours 3 C at 1.43 Å, 2 Ba at 3.16–3.28 Å
C ×8 at 0.7244 0.6280 0.1036; neighbours 3 C at 1.43 Å, 1 K at 3.16 Å, 1 Ba at 3.26 Å
Volume 232.8 Å³ per formula unit, formation energy 92 kcal/mol

### LiBa2C2O6
Space group P1 (No. 1), 11 atoms in the conventional cell
Cell: a = 4.579 Å, b = 5.357 Å, c = 6.642 Å, α = 90.42 °, β = 105.83 °, γ = 90.05 °
Ba ×1 at 0.2876 0.7713 0.1884; neighbours 9 O at 2.71–3.01 Å
Ba ×1 at 0.6642 0.2667 0.7736; neighbours 9 O at 2.67–2.92 Å
Li ×1 at 0.8764 0.7620 0.6027; neighbours 3 O at 1.79–1.90 Å
C ×1 at 0.7159 0.2707 0.2498; neighbours 3 O at 1.28 Å
C ×1 at 0.3374 0.7676 0.7687; neighbours 3 O at 1.36–1.37 Å
O ×1 at 0.8055 0.0636 0.1866; neighbours 1 C at 1.29 Å, 3 Ba at 2.71–2.86 Å
O ×1 at 0.8057 0.4814 0.1945; neighbours 1 C at 1.29 Å, 3 Ba at 2.71–2.92 Å
O ×1 at 0.5201 0.2674 0.3554; neighbours 1 C at 1.28 Å, 3 Ba at 2.67–3.01 Å
O ×1 at 0.4935 0.7659 0.6215; neighbours 1 C at 1.36 Å, 1 Li at 1.79 Å, 3 Ba at 2.77–2.90 Å
O ×1 at 0.1744 0.5540 0.7764; neighbours 1 C at 1.37 Å, 1 Li at 1.90 Å, 3 Ba at 2.73–2.88 Å
O ×1 at 0.1712 0.9799 0.7731; neighbours 1 C at 1.37 Å, 1 Li at 1.90 Å, 3 Ba at 2.73–2.90 Å
Volume 156.7 Å³ per formula unit, formation energy −554 kcal/mol